# Crystal structures of CePrO2 (calculated, ±7 meV/atom)

a) I4_1/amd, 62.5 Å³ per formula unit, energy above the lowest 3 meV/atom; a = 4.999 Å, c = 9.997 Å; origin choice 2
   Ce (0.500, 0.750, 0.875): 6 O at 2.50 Å
   Pr (0.000, 0.250, 0.875): 6 O at 2.49 Å
   O (0.000, 0.250, 0.125): 3 Pr at 2.49 Å, 3 Ce at 2.50 Å
b) R-3m, 62.5 Å³ per formula unit, energy above the lowest 0 meV/atom; a = 3.531 Å, c = 17.350 Å
   Ce (0.000, 0.000, 0.000): 6 O at 2.51 Å
   Pr (0.667, 0.333, 0.833): 6 O at 2.49 Å
   O (0.000, 0.000, 0.751): 3 Pr at 2.49 Å, 3 Ce at 2.51 Å